## GdNi12B6 polymorphs (computed, from a machine-learned potential, ±3 kcal/mol)

A) Cmc2_1, 191.1 Å³ per formula unit, relative energy 0.0 kcal/mol; a = 9.507 Å, b = 7.343 Å, c = 10.948 Å
   Gd: 6 B at 2.99–3.26 Å, 18 Ni at 3.02–3.37 Å
   Ni: 3 to 4 B at 1.98–2.17 Å, 7 to 9 Ni at 2.43–2.65 Å, 1 to 2 Gd at 3.02–3.37 Å
   B: 7 Ni at 1.98–2.17 Å, 1 Gd at 2.99–3.26 Å
B) R-3m, 190.1 Å³ per formula unit, relative energy 0.4 kcal/mol; a = 9.473 Å, c = 7.340 Å
   Gd: 18 Ni at 3.05–3.24 Å, 6 B at 3.10 Å
   Ni: 3 to 4 B at 2.03–2.09 Å, 7 to 9 Ni at 2.47–2.59 Å, 1 to 2 Gd at 3.05–3.24 Å
   B: 7 Ni at 2.03–2.09 Å, 1 Gd at 3.10 Å

* * *

## GdO2 polymorphs (±0.5 kcal/mol)

a) Immm, 41.9 Å³ per formula unit, energy above the lowest 0.0 kcal/mol; a = 3.498 Å, b = 4.260 Å, c = 11.251 Å
   Gd (0.000, 0.500, 0.350): 8 O at 2.25–2.55 Å
   O (0.000, 0.000, 0.275): 4 Gd at 2.25–2.29 Å
   O (0.500, 0.679, 0.500): 1 O at 1.52 Å, 4 Gd at 2.55 Å

b) P4/nmm, 35.7 Å³ per formula unit, energy above the lowest 12.1 kcal/mol; a = 3.329 Å, c = 6.449 Å; origin choice 2
   Gd (0.750, 0.750, 0.728): 9 O at 2.34–2.43 Å
   O (0.750, 0.250, 0.000): 4 Gd at 2.42 Å
   O (0.250, 0.250, 0.635): 5 Gd at 2.34–2.43 Å

* * *

## GdOF polymorphs

a) P4/nmm, 41.4 Å³ per formula unit, relative energy 1.1 kcal/mol; a = 3.875 Å, c = 5.517 Å; origin choice 2
   Gd (0.250, 0.250, 0.714): 4 O at 2.27 Å, 4 F at 2.50 Å
   O (0.250, 0.750, 0.500): 4 Gd at 2.27 Å
   F (0.250, 0.750, 0.000): 4 Gd at 2.50 Å

b) R-3m, 40.8 Å³ per formula unit, relative energy 0.0 kcal/mol; a = 3.843 Å, c = 19.122 Å
   Gd (0.000, 0.000, 0.242): 4 O at 2.29 Å, 4 F at 2.44–2.46 Å
   O (0.000, 0.000, 0.121): 4 Gd at 2.29 Å
   F (0.333, 0.667, 0.036): 4 Gd at 2.44–2.46 Å

c) Fddd, 45.0 Å³ per formula unit, relative energy 6.7 kcal/mol; a = 7.431 Å, b = 8.899 Å, c = 10.881 Å; origin choice 2
   Gd (0.875, 0.575, 0.875): 2 F at 2.26 Å, 4 O at 2.29 Å
   O (0.875, 0.875, 0.508): 4 Gd at 2.29 Å
   F (0.250, 0.750, 0.500): 2 Gd at 2.26 Å

* * *

## GdP3O9 polymorphs (±7 meV/atom)

1) C2/c, 191.4 Å³ per formula unit, energy above the lowest 16 meV/atom; a = 22.808 Å, b = 13.473 Å, c = 10.026 Å, β = 96.4 °
   Gd: 6 O at 2.25–2.33 Å
   P: 4 O at 1.48–1.60 Å
   O: 1 to 2 P at 1.48–1.60 Å, 0 to 1 Gd at 2.25–2.33 Å

2) C222_1, 165.9 Å³ per formula unit, energy above the lowest 0 meV/atom; a = 8.416 Å, b = 11.006 Å, c = 7.167 Å
   Gd: 8 O at 2.31–2.62 Å
   P: 4 O at 1.47–1.60 Å
   O: 1 to 2 P at 1.47–1.60 Å, 0 to 2 Gd at 2.31–2.62 Å